Lowest-energy products of mixtures of solids, 0 K (computed)

Sm2O3 + Pr: no products of lower energy found
Nd2Te3 + Tm = 2 NdTe + TmTe   -129 ± 20 kJ/mol
AsF3 + TlF: no products of lower energy found
WTe2 + Ti = W + TiTe2   -187 ± 15 kJ/mol
HCl + AgCl: no products of lower energy found
Rh2O3 + 2 Pm = 2 Rh + Pm2O3   -1421 ± 13 kJ/mol
SbI3 + PdI2: no products of lower energy found
Np2Se5 + Lu2Se3: no products of lower energy found
CdS + Pr2S3: no products of lower energy found
2 HoBr3 + 2 Pm = Ho + HoBr2 + 2 PmBr2   -136 ± 19 kJ/mol

---

Gd2S3 + SrS: no products of lower energy found

SnCl4 + Os: no products of lower energy found

GeBr4 + LiBr: no products of lower energy found

---

PmCl3 + Be: no products of lower energy found
NdI3 + PtI4: no products of lower energy found
HfS2 + Lu2S3: no products of lower energy found
CoF2 + Fe = Co + FeF2   -10 ± 1.8 kcal/mol
PF5 + XeF4: no products of lower energy found
GeCl4 + PCl3: no products of lower energy found
21 PdO + 14 Ce = Ce5O9 + 6 CeO2 + 3 CePd7   -2523 ± 18 kcal/mol
2 Bi2S3 + 3 Re = 4 Bi + 3 ReS2   -59 ± 10 kcal/mol

---

PdCl2 + TcCl4: no products of lower energy found
MnCl2 + TiCl4: no products of lower energy found
MgTe + Pb: no products of lower energy found
3 SnBr2 + 2 Y -> 3 Sn + 2 YBr3   -225 ± 5 kcal/mol